# Crystal structures (calculated, from a machine-learned potential, ±0.7 kcal/mol per atom)

MgMoWS4
Space group Imm2 (No. 44), 28 atoms in the conventional cell
Cell: a = 7.484 Å, b = 7.511 Å, c = 8.623 Å
Mg ×2 at 0.5000 0.0000 0.8708; neighbours 4 S at 2.41 Å
Mg ×2 at 0.5000 0.5000 0.0198; neighbours 6 S at 2.29–2.59 Å
Mo ×4 at 0.0000 0.7352 0.9832; neighbours 6 S at 2.35–2.59 Å
W ×4 at 0.8013 0.5000 0.7795; neighbours 6 S at 2.37–2.70 Å
S ×4 at 0.7886 0.0000 0.9960; neighbours 1 Mg at 2.41 Å, 1 W at 2.54 Å, 2 Mo at 2.54 Å
S ×4 at 0.0000 0.2668 0.7105; neighbours 1 Mo at 2.35 Å, 2 W at 2.37 Å, 1 Mg at 2.59 Å
S ×4 at 0.8032 0.5000 0.0576; neighbours 1 Mg at 2.29 Å, 2 Mo at 2.39 Å, 1 W at 2.40 Å
S ×4 at 0.0000 0.8031 0.2777; neighbours 2 Mg at 2.41–2.56 Å, 1 Mo at 2.59 Å, 2 W at 2.70 Å
Volume 121.2 Å³ per formula unit, formation energy -140 kcal/mol

RbSb2PS2O12
Space group P-1 (No. 2), 36 atoms in the conventional cell
Cell: a = 5.146 Å, b = 7.887 Å, c = 12.752 Å, α = 82.05 °, β = 87.72 °, γ = 86.62 °
Rb ×2 at 0.7256 0.3370 0.6472; neighbours 11 O at 2.86–3.33 Å
Sb ×2 at 0.7833 0.2321 0.9642; neighbours 3 O at 2.01–2.02 Å
Sb ×2 at 0.1858 0.8069 0.6729; neighbours 4 O at 2.01–2.29 Å
P ×2 at 0.2665 0.4659 0.8595; neighbours 4 O at 1.51–1.54 Å
S ×2 at 0.7392 0.7893 0.5252; neighbours 4 O at 1.44–1.54 Å
S ×2 at 0.7082 0.8856 0.8427; neighbours 4 O at 1.46–1.50 Å
O ×2 at 0.7655 0.7920 0.4119; neighbours 1 S at 1.44 Å, 2 Rb at 2.86–2.94 Å
O ×2 at 0.7437 0.9549 0.5625; neighbours 1 S at 1.45 Å, 1 Rb at 3.33 Å
O ×2 at 0.5023 0.6981 0.5659; neighbours 1 S at 1.49 Å, 1 Sb at 2.29 Å, 2 Rb at 3.06 Å
O ×2 at 0.9695 0.6774 0.5755; neighbours 1 S at 1.54 Å, 1 Sb at 2.10 Å, 2 Rb at 3.04–3.20 Å
O ×2 at 0.4308 0.8935 0.8197; neighbours 1 S at 1.46 Å
O ×2 at 0.8226 0.0526 0.8138; neighbours 1 S at 1.47 Å, 1 Rb at 2.90 Å
O ×2 at 0.7391 0.8252 0.9562; neighbours 1 S at 1.47 Å
O ×2 at 0.8498 0.7589 0.7804; neighbours 1 S at 1.50 Å, 1 Sb at 2.18 Å
O ×2 at 0.2488 0.5665 0.9526; neighbours 1 P at 1.51 Å, 1 Sb at 2.02 Å
O ×2 at 0.5147 0.3485 0.8637; neighbours 1 P at 1.53 Å, 1 Sb at 2.02 Å, 1 Rb at 2.94 Å
O ×2 at 0.9750 0.6390 0.1413; neighbours 1 P at 1.53 Å, 1 Sb at 2.01 Å, 1 Rb at 3.19 Å
O ×2 at 0.2880 0.5750 0.7502; neighbours 1 P at 1.54 Å, 1 Sb at 2.01 Å, 1 Rb at 3.20 Å
Volume 255.7 Å³ per formula unit, formation energy -770 kcal/mol

La3CrTi3O12
Space group P1 (No. 1), 19 atoms in the conventional cell
Cell: a = 5.446 Å, b = 5.474 Å, c = 7.733 Å, α = 90.23 °, β = 90.02 °, γ = 90.08 °
La ×1 at 0.4992 0.4895 0.2610; neighbours 12 O at 2.47–3.07 Å
La ×1 at 0.5008 0.4941 0.7500; neighbours 12 O at 2.43–3.04 Å
La ×1 at 0.0007 0.9963 0.7405; neighbours 12 O at 2.43–3.05 Å
Ti ×1 at 0.5006 0.9959 0.0087; neighbours 6 O at 1.87–2.02 Å
Ti ×1 at 0.5007 0.9998 0.4925; neighbours 6 O at 1.91–2.01 Å
Ti ×1 at 0.0004 0.4995 0.0163; neighbours 6 O at 1.80–2.09 Å
Cr ×1 at 0.0001 0.4986 0.4984; neighbours 6 O at 1.96–1.97 Å
O ×1 at 0.4981 0.9399 0.2470; neighbours 2 Ti at 1.87–1.93 Å, 2 La at 2.47–3.01 Å
O ×1 at 0.2630 0.2670 0.0155; neighbours 2 Ti at 1.92–1.97 Å, 3 La at 2.59–2.95 Å
O ×1 at 0.2635 0.2568 0.4839; neighbours 1 Ti at 1.91 Å, 1 Cr at 1.96 Å, 3 La at 2.50–2.84 Å
O ×1 at 0.7325 0.2710 0.0188; neighbours 2 Ti at 1.92–1.97 Å, 3 La at 2.56–3.00 Å
O ×1 at 0.7377 0.2555 0.4810; neighbours 1 Ti at 1.91 Å, 1 Cr at 1.96 Å, 3 La at 2.50–2.85 Å
O ×1 at 0.0033 0.5467 0.2467; neighbours 1 Ti at 1.80 Å, 1 Cr at 1.97 Å, 2 La at 2.72–2.77 Å
O ×1 at 0.9968 0.4395 0.7498; neighbours 1 Cr at 1.97 Å, 1 Ti at 2.09 Å, 4 La at 2.43–3.05 Å
O ×1 at 0.2575 0.7454 0.5372; neighbours 1 Ti at 1.95 Å, 1 Cr at 1.97 Å, 3 La at 2.51–2.87 Å
O ×1 at 0.2537 0.7530 0.9581; neighbours 2 Ti at 1.93–2.01 Å, 3 La at 2.53–3.06 Å
O ×1 at 0.7414 0.7441 0.5348; neighbours 1 Ti at 1.95 Å, 1 Cr at 1.97 Å, 3 La at 2.52–2.85 Å
O ×1 at 0.7484 0.7554 0.9598; neighbours 2 Ti at 1.92–2.01 Å, 3 La at 2.54–3.07 Å
O ×1 at 0.5030 0.0502 0.7501; neighbours 2 Ti at 2.01 Å, 4 La at 2.43–3.04 Å
Volume 230.5 Å³ per formula unit, formation energy -1504 kcal/mol

CaMn2O4
Space group P-1 (No. 2), 7 atoms in the conventional cell
Cell: a = 3.250 Å, b = 4.975 Å, c = 5.856 Å, α = 67.94 °, β = 79.96 °, γ = 82.59 °
Ca ×1 at 0.0000 0.0000 0.5000; neighbours 6 O at 2.34–2.39 Å
Mn ×2 at 0.3036 0.2810 0.9598; neighbours 5 O at 1.89–2.17 Å
O ×2 at 0.8543 0.5289 0.8016; neighbours 3 Mn at 1.91–2.17 Å, 1 Ca at 2.39 Å
O ×2 at 0.4023 0.0206 0.7868; neighbours 2 Mn at 1.89–1.95 Å, 2 Ca at 2.34–2.36 Å
Volume 86.2 Å³ per formula unit, formation energy -390 kcal/mol

IrWO6
Space group P2_1 (No. 4), 16 atoms in the conventional cell
Cell: a = 5.089 Å, b = 5.240 Å, c = 7.352 Å, β = 90.15 °
Ir ×2 at 0.2562 0.0002 0.7601; neighbours 6 O at 1.84–1.94 Å
W ×2 at 0.2447 0.0008 0.2637; neighbours 6 O at 1.83–1.97 Å
O ×2 at 0.3407 0.9859 0.5037; neighbours 1 W at 1.83 Å, 1 Ir at 1.94 Å
O ×2 at 0.4462 0.7050 0.2029; neighbours 1 Ir at 1.88 Å, 1 W at 1.91 Å
O ×2 at 0.4563 0.7044 0.7970; neighbours 1 Ir at 1.87 Å, 1 W at 1.91 Å
O ×2 at 0.8374 0.5151 0.9986; neighbours 1 Ir at 1.84 Å, 1 W at 1.97 Å
O ×2 at 0.9582 0.7941 0.7073; neighbours 1 W at 1.86 Å, 1 Ir at 1.90 Å
O ×2 at 0.9474 0.7943 0.2912; neighbours 1 W at 1.87 Å, 1 Ir at 1.89 Å
Volume 98.0 Å³ per formula unit, formation energy -225 kcal/mol

BaRhO3
Space group Pm-3m (No. 221), 5 atoms in the conventional cell
Cell: a = 3.992 Å
Ba ×1 at 0.5000 0.5000 0.5000; neighbours 12 O at 2.82 Å
Rh ×1 at 0.0000 0.0000 0.0000; neighbours 6 O at 2.00 Å
O ×3 at 0.0000 0.0000 0.5000; neighbours 2 Rh at 2.00 Å, 4 Ba at 2.82 Å
Volume 63.6 Å³ per formula unit, formation energy -198 kcal/mol
Same arrangement of atoms: CsPaO3, BiSiO3, CsInF3, LaMnO3

Li4V3P8O29
Space group P1 (No. 1), 88 atoms in the conventional cell
Cell: a = 9.510 Å, b = 9.553 Å, c = 14.311 Å, α = 90.89 °, β = 90.51 °, γ = 119.35 °
Li: neighbours 3 to 5 O at 1.82–2.38 Å
V: neighbours 6 O at 1.73–2.00 Å
P: neighbours 4 O at 1.45–1.62 Å
O: neighbours 1 to 2 P at 1.45–1.62 Å, 0 to 2 Li at 1.82–2.38 Å, 0 to 1 V at 1.73–2.00 Å
Volume 566.4 Å³ per formula unit, formation energy -2459 kcal/mol

Zn2Co3O8
Space group C2/m (No. 12), 26 atoms in the conventional cell
Cell: a = 9.642 Å, b = 5.596 Å, c = 4.837 Å, β = 103.44 °
Zn ×4 at 0.7880 0.5000 0.3890; neighbours 5 O at 1.96–2.10 Å
Co ×2 at 0.0000 0.0000 0.5000; neighbours 6 O at 1.87 Å
Co ×4 at 0.0000 0.7466 0.0000; neighbours 6 O at 1.82–1.89 Å
O ×4 at 0.1025 0.5000 0.9059; neighbours 2 Co at 1.82 Å, 1 Zn at 1.96 Å
O ×4 at 0.6019 0.5000 0.8821; neighbours 3 Co at 1.88 Å
O ×8 at 0.8872 0.2265 0.6282; neighbours 2 Co at 1.87 Å, 2 Zn at 2.02–2.10 Å
Volume 126.9 Å³ per formula unit, formation energy -366 kcal/mol